Relaxed crystal structures (computed, from a machine-learned potential, ±1.2 kcal/mol per atom)

LaAu2In4
Space group Pnma (No. 62), 28 atoms in the conventional cell
Cell: a = 18.394 Å, b = 4.659 Å, c = 7.287 Å
La ×4 at 0.1403 0.2500 0.4811; neighbours 11 In at 3.26–4.10 Å, 7 Au at 3.42–4.00 Å, 2 La at 4.66 Å
In ×4 at 0.1898 0.7500 0.7690; neighbours 3 Au at 2.78 Å, 4 In at 2.97–3.36 Å, 3 La at 3.26–3.49 Å
In ×4 at 0.1839 0.7500 0.1762; neighbours 4 Au at 2.76–2.85 Å, 5 In at 2.97–3.38 Å, 3 La at 3.32–3.53 Å
In ×4 at 0.0351 0.7500 0.6506; neighbours 3 Au at 2.77–2.86 Å, 4 In at 2.97–3.45 Å, 3 La at 3.27–3.37 Å
In ×4 at 0.9320 0.7500 0.9875; neighbours 4 Au at 2.76–2.99 Å, 5 In at 3.10–3.42 Å, 2 La at 3.66–4.10 Å
Au ×4 at 0.0373 0.7500 0.2575; neighbours 7 In at 2.76–2.99 Å, 3 La at 3.42–3.78 Å
Au ×4 at 0.2826 0.7500 0.4678; neighbours 7 In at 2.77–2.85 Å, 4 La at 3.51–4.00 Å
Volume 156.1 Å³ per formula unit, formation energy -88 kcal/mol

LaAu2In
Space group Fm-3m (No. 225), 16 atoms in the conventional cell
Cell: a = 7.108 Å
La ×4 at 0.5000 0.0000 0.5000; neighbours 8 Au at 3.08 Å, 6 In at 3.55 Å, 12 La at 5.03 Å
In ×4 at 0.5000 0.5000 0.5000; neighbours 8 Au at 3.08 Å, 6 La at 3.55 Å
Au ×8 at 0.2500 0.2500 0.7500; neighbours 4 In at 3.08 Å, 4 La at 3.08 Å
Volume 89.8 Å³ per formula unit, formation energy -62 kcal/mol

LaAuIn
Space group P-62m (No. 189), 9 atoms in the conventional cell
Cell: a = 7.709 Å, c = 4.276 Å
La ×3 at 0.5864 0.0000 0.0000; neighbours 5 Au at 3.16–3.19 Å, 6 In at 3.38–3.51 Å, 6 La at 4.02–4.28 Å
In ×3 at 0.0000 0.2464 0.5000; neighbours 4 Au at 2.86–2.96 Å, 2 In at 3.29 Å, 6 La at 3.38–3.51 Å
Au ×2 at 0.6667 0.3333 0.5000; neighbours 3 In at 2.96 Å, 6 La at 3.16 Å
Au ×1 at 0.0000 0.0000 0.0000; neighbours 6 In at 2.86 Å, 3 La at 3.19 Å
Volume 73.4 Å³ per formula unit, formation energy -56 kcal/mol
Same arrangement of atoms: LaNiZn, TiPdAs, NpIrSn, TbNiZn


Relaxed crystal structures (±5 kJ/mol per atom)

### Lu2Au2In
Space group P4/mbm (No. 127), 10 atoms in the conventional cell
Cell: a = 7.691 Å, c = 3.645 Å
Lu ×4; neighbours 6 Au at 2.86–2.94 Å, 4 In at 3.39 Å, 7 Lu at 3.65–4.05 Å
In ×2; neighbours 4 Au at 3.02 Å, 8 Lu at 3.39 Å
Au ×4; neighbours 1 Au at 2.82 Å, 6 Lu at 2.86–2.94 Å, 2 In at 3.02 Å
Volume 107.8 Å³ per formula unit, formation energy -403 kJ/mol

---

### LuAu2In
Space group Fm-3m (No. 225), 16 atoms in the conventional cell
Cell: a = 6.775 Å
Lu ×4; neighbours 8 Au at 2.93 Å, 6 In at 3.39 Å
In ×4; neighbours 8 Au at 2.93 Å, 6 Lu at 3.39 Å
Au ×8; neighbours 4 Lu at 2.93 Å, 4 In at 2.93 Å, 6 Au at 3.39 Å
Volume 77.7 Å³ per formula unit, formation energy -273 kJ/mol

---

### LuAuIn
Space group P-62m (No. 189), 9 atoms in the conventional cell
Cell: a = 7.587 Å, c = 3.800 Å
Lu ×3; neighbours 5 Au at 2.99–3.04 Å, 6 In at 3.17–3.29 Å, 6 Lu at 3.80–4.01 Å
In ×3; neighbours 4 Au at 2.77–2.82 Å, 6 Lu at 3.17–3.29 Å, 2 In at 3.48 Å
Au ×2; neighbours 3 In at 2.82 Å, 6 Lu at 2.99 Å
Au ×1; neighbours 6 In at 2.77 Å, 3 Lu at 3.04 Å
Volume 63.2 Å³ per formula unit, formation energy -234 kJ/mol

---

### MgAu2In
Space group Cm (No. 8), 8 atoms in the conventional cell
Cell: a = 9.424 Å, b = 3.522 Å, c = 4.562 Å, β = 105.83 °
Mg ×2; neighbours 7 Au at 2.78–2.93 Å, 4 In at 3.01–3.25 Å, 2 Mg at 3.52 Å
In ×2; neighbours 7 Au at 2.77–2.88 Å, 4 Mg at 3.01–3.25 Å, 2 In at 3.52 Å
Au ×2; neighbours 3 In at 2.77–2.83 Å, 4 Mg at 2.83–2.93 Å, 4 Au at 3.00–3.35 Å
Au ×2; neighbours 3 Mg at 2.78 Å, 4 In at 2.88 Å, 4 Au at 3.00–3.35 Å
Volume 72.8 Å³ per formula unit, formation energy -130 kJ/mol

---

### Na3AuIn2
Space group Fd-3m (No. 227), 96 atoms in the conventional cell
Cell: a = 13.387 Å
Na ×48; neighbours 4 In at 3.20–3.26 Å, 2 Au at 3.29 Å, 8 Na at 3.46–3.86 Å
In ×32; neighbours 3 Au at 2.90 Å, 3 In at 3.15 Å, 6 Na at 3.20–3.26 Å
Au ×16; neighbours 6 In at 2.90 Å, 6 Na at 3.29 Å
Volume 149.9 Å³ per formula unit, formation energy -134 kJ/mol

---

### Na2Au6In5
Space group Pm-3 (No. 200), 39 atoms in the conventional cell
Cell: a = 9.196 Å
Na ×6; neighbours 6 Au at 3.11–3.16 Å, 1 Na at 3.16 Å, 8 In at 3.37–3.47 Å
In ×8; neighbours 6 Au at 2.80–2.83 Å, 3 In at 3.32 Å, 3 Na at 3.44 Å
In ×6; neighbours 4 Au at 2.69–2.87 Å, 5 In at 3.01–3.32 Å, 4 Na at 3.37–3.47 Å
In ×1; neighbours 12 Au at 2.85 Å
Au ×12; neighbours 4 In at 2.69–2.85 Å, 5 Au at 2.96–3.18 Å, 3 Na at 3.11–3.16 Å
Au ×6; neighbours 6 In at 2.83–2.87 Å, 4 Au at 3.04 Å
Volume 259.2 Å³ per formula unit, formation energy -366 kJ/mol

---

### Na8Au11In6
Space group Pbcm (No. 57), 100 atoms in the conventional cell
Cell: a = 5.456 Å, b = 25.420 Å, c = 14.876 Å
Na ×8; neighbours 7 Au at 3.12–3.31 Å, 4 Na at 3.18–3.44 Å, 5 In at 3.29–3.79 Å
Na ×8; neighbours 6 Au at 3.09–3.29 Å, 3 Na at 3.18–3.42 Å, 6 In at 3.24–3.63 Å
Na ×8; neighbours 4 Na at 3.13–3.52 Å, 9 Au at 3.16–3.42 Å, 3 In at 3.30–3.34 Å
Na ×4; neighbours 4 Na at 3.10–3.52 Å, 9 Au at 3.19–3.41 Å, 3 In at 3.30–3.32 Å
Na ×4; neighbours 2 Na at 3.10–3.44 Å, 9 Au at 3.14–3.42 Å, 5 In at 3.15–3.43 Å
In ×4; neighbours 5 Au at 2.65–2.81 Å, 2 In at 3.17 Å, 5 Na at 3.24–3.43 Å
In ×8; neighbours 5 Au at 2.70–2.76 Å, 1 In at 3.21 Å, 6 Na at 3.25–3.39 Å
In ×4; neighbours 7 Au at 2.63–2.83 Å, 5 Na at 3.29–3.30 Å
In ×8; neighbours 4 Au at 2.90–2.97 Å, 3 In at 2.96–3.21 Å, 7 Na at 3.15–3.79 Å
Au ×8; neighbours 2 In at 2.71–2.79 Å, 4 Au at 2.82–2.91 Å, 6 Na at 3.14–3.32 Å
Au ×8; neighbours 3 In at 2.70–2.90 Å, 3 Au at 2.82 Å, 6 Na at 3.16–3.42 Å
Au ×8; neighbours 2 In at 2.70–2.80 Å, 4 Au at 2.83–2.90 Å, 6 Na at 3.13–3.31 Å
Au ×8; neighbours 4 In at 2.74–2.97 Å, 3 Au at 2.82–3.16 Å, 5 Na at 3.09–3.42 Å
Au ×4; neighbours 4 In at 2.65–2.97 Å, 3 Au at 2.87 Å, 5 Na at 3.23–3.29 Å
Au ×4; neighbours 2 In at 2.63–2.83 Å, 5 Au at 2.88–2.91 Å, 5 Na at 3.12–3.19 Å
Au ×4; neighbours 2 In at 2.70–2.82 Å, 4 Au at 2.87–2.91 Å, 6 Na at 3.10–3.28 Å
Volume 515.8 Å³ per formula unit, formation energy -695 kJ/mol

---

### NaAuIn2
Space group Cmcm (No. 63), 16 atoms in the conventional cell
Cell: a = 4.436 Å, b = 10.282 Å, c = 7.806 Å
Na ×4; neighbours 3 Au at 2.93–3.13 Å, 10 In at 3.32–3.45 Å
In ×8; neighbours 3 Au at 2.79–2.81 Å, 4 In at 2.99–3.27 Å, 5 Na at 3.32–3.45 Å
Au ×4; neighbours 6 In at 2.79–2.81 Å, 3 Na at 2.93–3.13 Å
Volume 89.0 Å³ per formula unit, formation energy -118 kJ/mol